Crystal structures (computed, from a machine-learned potential, ±5 kJ/mol per atom)

Ti3AlC2
Space group P6_3/mmc (No. 194), 12 atoms in the conventional cell
Cell: a = 3.065 Å, c = 18.554 Å
Ti ×4 at 0.6667 0.3333 0.3725; neighbours 3 C at 2.07 Å, 3 Al at 2.88 Å, 9 Ti at 2.95–3.06 Å
Ti ×2 at 0.0000 0.0000 0.5000; neighbours 6 C at 2.19 Å, 12 Ti at 2.95–3.06 Å
Al ×2 at 0.0000 0.0000 0.7500; neighbours 6 Ti at 2.88 Å
C ×4 at 0.3333 0.6667 0.4309; neighbours 6 Ti at 2.07–2.19 Å
Volume 75.5 Å³ per formula unit, formation energy -478 kJ/mol
Same arrangement of atoms: Ti3GeC2, Ta3AlC2, Nb3AlC2, Ti3SiC2

BaNpO4
Space group Pbcm (No. 57), 24 atoms in the conventional cell
Cell: a = 5.705 Å, b = 8.079 Å, c = 8.166 Å
Ba ×4 at 0.9756 0.6979 0.7500; neighbours 10 O at 2.68–3.33 Å
Np ×4 at 0.5000 0.5000 0.5000; neighbours 6 O at 1.88–2.19 Å
O ×4 at 0.6217 0.0262 0.7500; neighbours 2 Np at 2.17 Å, 2 Ba at 2.68–3.33 Å
O ×8 at 0.2048 0.9245 0.5688; neighbours 1 Np at 1.88 Å, 3 Ba at 2.69–3.08 Å
O ×4 at 0.6504 0.7500 0.5000; neighbours 2 Np at 2.19 Å, 2 Ba at 2.79 Å
Volume 94.1 Å³ per formula unit, formation energy -1892 kJ/mol

* * *

### Ti15NbO32
Space group P-4m2 (No. 115), 48 atoms in the conventional cell
Cell: a = 7.580 Å, c = 9.491 Å
Ti ×4 at 0.7523 0.7523 0.5000; neighbours 6 O at 1.92–1.97 Å
Ti ×4 at 0.5000 0.7541 0.2570; neighbours 6 O at 1.92–2.02 Å
Ti ×4 at 0.0000 0.7505 0.2487; neighbours 6 O at 1.93–1.99 Å
Ti ×2 at 0.5000 0.0000 0.9991; neighbours 6 O at 1.93–2.01 Å
Ti ×1 at 0.0000 0.0000 0.0000; neighbours 6 O at 1.94–1.98 Å
Nb ×1 at 0.5000 0.5000 0.0000; neighbours 6 O at 1.95–2.01 Å
O ×4 at 0.5000 0.7511 0.4597; neighbours 3 Ti at 1.92–1.95 Å
O ×4 at 0.0000 0.7504 0.4587; neighbours 3 Ti at 1.92–1.99 Å
O ×2 at 0.5000 0.5000 0.2114; neighbours 2 Ti at 1.97 Å, 1 Nb at 2.01 Å
O ×2 at 0.5000 0.0000 0.2107; neighbours 3 Ti at 1.92–2.01 Å
O ×2 at 0.0000 0.5000 0.2079; neighbours 3 Ti at 1.94–1.96 Å
O ×2 at 0.0000 0.0000 0.2087; neighbours 3 Ti at 1.93–1.98 Å
O ×8 at 0.7503 0.7500 0.2924; neighbours 3 Ti at 1.93–1.97 Å
O ×4 at 0.7511 0.5000 0.9559; neighbours 2 Ti at 1.93–2.02 Å, 1 Nb at 1.95 Å
O ×4 at 0.7496 0.0000 0.9580; neighbours 3 Ti at 1.93–1.96 Å
Volume 545.3 Å³ per formula unit, formation energy -15015 kJ/mol

### NiTe2O5
Space group Pnma (No. 62), 64 atoms in the conventional cell
Cell: a = 8.841 Å, b = 12.035 Å, c = 8.428 Å
Ni ×8 at 0.5185 0.6231 0.4846; neighbours 6 O at 2.02–2.14 Å
Te ×8 at 0.8515 0.9875 0.6619; neighbours 3 O at 1.87–1.94 Å
Te ×4 at 0.1077 0.7500 0.6981; neighbours 5 O at 1.89–2.22 Å
Te ×4 at 0.3377 0.7500 0.1783; neighbours 3 O at 1.88–1.90 Å
O ×4 at 0.1243 0.7500 0.1549; neighbours 1 Te at 1.90 Å, 2 Ni at 2.14 Å
O ×4 at 0.4681 0.7500 0.6327; neighbours 1 Te at 1.89 Å, 2 Ni at 2.02 Å
O ×8 at 0.4921 0.6275 0.9043; neighbours 2 Te at 1.94–1.99 Å
O ×8 at 0.6910 0.6137 0.6465; neighbours 2 Te at 1.87–2.22 Å, 1 Ni at 2.05 Å
O ×8 at 0.3826 0.9857 0.6187; neighbours 1 Te at 1.87 Å, 2 Ni at 2.06–2.11 Å
O ×8 at 0.3488 0.6292 0.3187; neighbours 1 Te at 1.88 Å, 1 Ni at 2.05 Å
Volume 112.1 Å³ per formula unit, formation energy -916 kJ/mol

### NiLuO3
Space group P2_1/c (No. 14), 20 atoms in the conventional cell
Cell: a = 5.089 Å, b = 5.477 Å, c = 8.888 Å, β = 124.70 °
Lu ×4 at 0.7272 0.5787 0.2495; neighbours 9 O at 2.18–3.07 Å
Ni ×2 at 0.5000 0.5000 0.5000; neighbours 6 O at 1.98–2.03 Å
Ni ×2 at 0.0000 0.5000 0.0000; neighbours 6 O at 1.87–1.90 Å
O ×4 at 0.8697 0.9627 0.2574; neighbours 2 Ni at 1.87–1.98 Å, 3 Lu at 2.18–3.07 Å
O ×4 at 0.6434 0.8145 0.4467; neighbours 2 Ni at 1.89–2.03 Å, 3 Lu at 2.22–2.54 Å
O ×4 at 0.2354 0.7043 0.5572; neighbours 2 Ni at 1.90–2.03 Å, 3 Lu at 2.24–2.57 Å
Volume 50.9 Å³ per formula unit, formation energy -1221 kJ/mol

### ErNiSi3
Space group Cmmm (No. 65), 20 atoms in the conventional cell
Cell: a = 3.893 Å, b = 20.821 Å, c = 3.913 Å
Er ×4 at 0.0000 0.3318 0.0000; neighbours 10 Si at 2.95–3.07 Å, 4 Ni at 3.01 Å, 6 Er at 3.89–3.92 Å
Si ×4 at 0.0000 0.4438 0.5000; neighbours 2 Ni at 2.25 Å, 1 Si at 2.34 Å, 2 Er at 3.04 Å
Si ×4 at 0.0000 0.2180 0.5000; neighbours 1 Ni at 2.23 Å, 2 Si at 2.36 Å, 6 Er at 2.95–3.07 Å
Si ×4 at 0.5000 0.4438 0.0000; neighbours 2 Ni at 2.26 Å, 1 Si at 2.34 Å, 2 Er at 3.04 Å
Ni ×4 at 0.0000 0.1107 0.5000; neighbours 5 Si at 2.23–2.26 Å, 4 Er at 3.01 Å
Volume 79.3 Å³ per formula unit, formation energy -335 kJ/mol

### CaH8Cl2O12
Space group P-1 (No. 2), 46 atoms in the conventional cell
Cell: a = 5.402 Å, b = 7.824 Å, c = 11.490 Å, α = 99.91 °, β = 91.03 °, γ = 90.27 °
Ca ×2 at 0.9851 0.7640 0.7436; neighbours 8 O at 2.32–2.57 Å
H ×2 at 0.4338 0.9308 0.6586; neighbours 1 O at 0.97 Å
H ×2 at 0.7052 0.3282 0.0565; neighbours 1 O at 0.97 Å
H ×2 at 0.4627 0.4401 0.2075; neighbours 1 O at 0.97 Å
H ×2 at 0.8263 0.4988 0.1203; neighbours 1 O at 0.97 Å
H ×2 at 0.1847 0.9087 0.3146; neighbours 1 O at 0.97 Å
H ×2 at 0.3080 0.5608 0.2992; neighbours 1 O at 0.96 Å
H ×2 at 0.3077 0.8142 0.5505; neighbours 1 O at 0.96 Å
H ×2 at 0.3136 0.9128 0.1966; neighbours 1 O at 0.97 Å
Cl ×2 at 0.8371 0.6764 0.4170; neighbours 4 O at 1.42–1.45 Å
Cl ×2 at 0.7389 0.8362 0.0567; neighbours 4 O at 1.43 Å
O ×2 at 0.4986 0.7650 0.0758; neighbours 1 Cl at 1.45 Å
O ×2 at 0.9161 0.2619 0.6033; neighbours 1 Cl at 1.45 Å
O ×2 at 0.7597 0.3886 0.1337; neighbours 2 H at 0.97 Å, 1 Ca at 2.42 Å
O ×2 at 0.8363 0.4896 0.3935; neighbours 1 Cl at 1.44 Å, 1 Ca at 2.52 Å
O ×2 at 0.6607 0.7398 0.3415; neighbours 1 Cl at 1.42 Å
O ×2 at 0.2804 0.8718 0.6301; neighbours 2 H at 0.96 Å, 1 Ca at 2.32 Å
O ×2 at 0.7571 0.8513 0.9342; neighbours 1 Cl at 1.44 Å, 1 Ca at 2.52 Å
O ×2 at 0.2615 0.9866 0.2684; neighbours 2 H at 0.97 Å, 1 Ca at 2.39 Å
O ×2 at 0.9293 0.7245 0.0884; neighbours 1 Cl at 1.44 Å
O ×2 at 0.7758 0.7360 0.5385; neighbours 1 Cl at 1.44 Å, 1 Ca at 2.57 Å
O ×2 at 0.6997 0.5457 0.7572; neighbours 2 H at 0.96 Å, 1 Ca at 2.32 Å
O ×2 at 0.7612 0.0056 0.1277; neighbours 1 Cl at 1.43 Å, 1 Ca at 2.51 Å
Volume 239.1 Å³ per formula unit, formation energy -2111 kJ/mol

### NbRhSn
Space group F-43m (No. 216), 12 atoms in the conventional cell
Cell: a = 6.211 Å
Nb ×4 at 0.5000 0.0000 0.0000; neighbours 4 Sn at 2.69 Å, 6 Rh at 3.11 Å
Sn ×4 at 0.7500 0.7500 0.2500; neighbours 4 Nb at 2.69 Å, 4 Rh at 2.69 Å
Rh ×4 at 0.0000 0.5000 0.5000; neighbours 4 Sn at 2.69 Å, 6 Nb at 3.11 Å
Volume 59.9 Å³ per formula unit, formation energy 94 kJ/mol
Same arrangement of atoms: ScPdSb, MnCoSb, ZrNiBi, CaHfZn

### Cs11O3
Space group P2_1/c (No. 14), 56 atoms in the conventional cell
Cell: a = 17.464 Å, b = 9.067 Å, c = 23.883 Å, β = 100.35 °
Cs ×4 at 0.2830 0.3894 0.1799; neighbours 3 O at 2.95–2.99 Å
Cs ×4 at 0.5620 0.6943 0.9283; neighbours 1 O at 2.73 Å
Cs ×4 at 0.8121 0.7792 0.4680; neighbours 2 O at 2.92 Å
Cs ×4 at 0.0687 0.5852 0.1219; neighbours 1 O at 2.68 Å
Cs ×4 at 0.6497 0.8169 0.1485; neighbours 1 O at 2.71 Å
Cs ×4 at 0.7459 0.0924 0.6728; neighbours 1 O at 2.75 Å
Cs ×4 at 0.6647 0.1034 0.9547; neighbours 1 O at 2.75 Å
Cs ×4 at 0.1944 0.4764 0.6570; neighbours 3 O at 2.89–2.94 Å
Cs ×4 at 0.9753 0.1791 0.0954; neighbours 1 O at 2.75 Å
Cs ×4 at 0.4065 0.0487 0.2165; neighbours 2 O at 2.91 Å
Cs ×4 at 0.8801 0.7167 0.7430; neighbours 2 O at 2.92 Å
O ×4 at 0.7256 0.8470 0.7359; neighbours 6 Cs at 2.71–2.96 Å
O ×4 at 0.1182 0.1947 0.6345; neighbours 6 Cs at 2.68–2.99 Å
O ×4 at 0.6782 0.6488 0.3935; neighbours 6 Cs at 2.73–2.95 Å
Volume 930.0 Å³ per formula unit, formation energy -1045 kJ/mol

### RbH2PO4
Space group P2_1/c (No. 14), 32 atoms in the conventional cell
Cell: a = 8.699 Å, b = 5.897 Å, c = 9.774 Å, β = 123.91 °
Rb ×4 at 0.7635 0.7459 0.0536; neighbours 12 O at 2.89–3.58 Å
P ×4 at 0.2555 0.7299 0.2341; neighbours 4 O at 1.49–1.58 Å
H ×4 at 0.5418 0.0099 0.7389; neighbours 1 O at 1.00 Å
H ×4 at 0.8675 0.2455 0.0349; neighbours 1 O at 0.99 Å
O ×4 at 0.9038 0.2562 0.9550; neighbours 1 H at 0.99 Å, 1 P at 1.58 Å, 3 Rb at 2.94–3.58 Å
O ×4 at 0.6124 0.0402 0.2321; neighbours 1 P at 1.50 Å, 3 Rb at 3.14–3.22 Å
O ×4 at 0.8421 0.2844 0.6798; neighbours 1 P at 1.49 Å, 3 Rb at 2.94–3.29 Å
O ×4 at 0.6410 0.4660 0.2177; neighbours 1 H at 1.00 Å, 1 P at 1.58 Å, 3 Rb at 2.89–3.30 Å
Volume 104.0 Å³ per formula unit, formation energy -1581 kJ/mol